# Relaxed crystal structures (computed, machine-learned potential, ±0.05 eV per atom)

NaTiSi2O6
Space group P-1 (No. 2), 20 atoms in the conventional cell
Cell: a = 5.295 Å, b = 6.492 Å, c = 6.635 Å, α = 84.77 °, β = 77.54 °, γ = 77.85 °
Na ×2 at 0.2416 0.6964 0.2988; neighbours 8 O at 2.35–2.91 Å
Ti ×2 at 0.7440 0.9007 0.0962; neighbours 6 O at 1.92–2.13 Å
Si ×2 at 0.7587 0.3774 0.2056; neighbours 4 O at 1.60–1.64 Å
Si ×2 at 0.2573 0.1994 0.3843; neighbours 4 O at 1.58–1.65 Å
O ×2 at 0.3014 0.3864 0.8919; neighbours 1 Si at 1.60 Å, 1 Ti at 1.92 Å, 1 Na at 2.45 Å
O ×2 at 0.1501 0.8058 0.9609; neighbours 1 Si at 1.62 Å, 2 Ti at 2.08–2.13 Å, 1 Na at 2.41 Å
O ×2 at 0.0150 0.6401 0.6575; neighbours 2 Si at 1.63–1.65 Å, 2 Na at 2.46–2.77 Å
O ×2 at 0.5185 0.6544 0.6397; neighbours 2 Si at 1.64 Å, 2 Na at 2.41–2.91 Å
O ×2 at 0.1906 0.1061 0.6145; neighbours 1 Si at 1.58 Å, 1 Ti at 2.02 Å, 1 Na at 2.35 Å
O ×2 at 0.3553 0.0352 0.1999; neighbours 1 Si at 1.62 Å, 2 Ti at 2.05–2.12 Å, 1 Na at 2.40 Å
Volume 108.7 Å³ per formula unit, formation energy -30.77 eV per formula unit

---

Ba2CuSi2O7
Space group P-42_1m (No. 113), 24 atoms in the conventional cell
Cell: a = 8.278 Å, c = 5.267 Å
Ba ×4 at 0.1667 0.6667 0.5080; neighbours 8 O at 2.63–2.96 Å
Cu ×2 at 0.0000 0.0000 0.0000; neighbours 4 O at 1.95 Å
Si ×4 at 0.3655 0.8655 0.9721; neighbours 4 O at 1.60–1.67 Å
O ×8 at 0.1970 0.9216 0.8402; neighbours 1 Si at 1.63 Å, 1 Cu at 1.95 Å, 2 Ba at 2.75–2.96 Å
O ×4 at 0.3655 0.8655 0.2756; neighbours 1 Si at 1.60 Å, 3 Ba at 2.63–2.75 Å
O ×2 at 0.5000 0.0000 0.8672; neighbours 2 Si at 1.67 Å, 2 Ba at 2.78 Å
Volume 180.5 Å³ per formula unit, formation energy -35.38 eV per formula unit
Same arrangement of atoms: Ba2MgGe2O7, Ba2ZnGe2O7, Sr2CoGe2O7, K2CuP2O7

---

Mo3WSe6S2
Space group P3m1 (No. 156), 12 atoms in the conventional cell
Cell: a = 3.241 Å, c = 34.627 Å
Mo ×1 at 0.6667 0.3333 0.0963; neighbours 6 Se at 2.51 Å
Mo ×1 at 0.6667 0.3333 0.4705; neighbours 6 Se at 2.51 Å
Mo ×1 at 0.0000 0.0000 0.2835; neighbours 6 Se at 2.51 Å
W ×1 at 0.0000 0.0000 0.6527; neighbours 6 S at 2.42 Å
Se ×1 at 0.6667 0.3333 0.3320; neighbours 3 Mo at 2.51 Å
Se ×1 at 0.0000 0.0000 0.0479; neighbours 3 Mo at 2.51 Å
Se ×1 at 0.0000 0.0000 0.4220; neighbours 3 Mo at 2.51 Å
Se ×1 at 0.0000 0.0000 0.1447; neighbours 3 Mo at 2.51 Å
Se ×1 at 0.0000 0.0000 0.5189; neighbours 3 Mo at 2.51 Å
Se ×1 at 0.6667 0.3333 0.2351; neighbours 3 Mo at 2.51 Å
S ×1 at 0.6667 0.3333 0.6971; neighbours 3 W at 2.42 Å
S ×1 at 0.6667 0.3333 0.6082; neighbours 3 W at 2.42 Å
Volume 315.0 Å³ per formula unit, formation energy -9.21 eV per formula unit

---

Ti2CoNiSn2
Space group Cm (No. 8), 12 atoms in the conventional cell
Cell: a = 9.873 Å, b = 4.170 Å, c = 5.625 Å, β = 123.84 °
Ti ×2 at 0.4672 0.5000 0.6358; neighbours 2 Co at 2.54–3.09 Å, 3 Ni at 2.61–3.39 Å, 6 Sn at 2.91–3.05 Å, 3 Ti at 3.03–3.15 Å
Ti ×2 at 0.3322 0.0000 0.1660; neighbours 3 Co at 2.57–3.53 Å, 3 Ni at 2.79–3.10 Å, 5 Sn at 2.86–3.01 Å, 3 Ti at 3.03–3.15 Å
Co ×2 at 0.4463 0.5000 0.0669; neighbours 5 Ti at 2.54–3.53 Å, 1 Ni at 2.57 Å, 6 Sn at 2.61–3.38 Å
Ni ×2 at 0.6387 0.0000 0.6817; neighbours 4 Sn at 2.53–3.11 Å, 1 Co at 2.57 Å, 6 Ti at 2.61–3.39 Å
Sn ×2 at 0.7481 0.5000 0.5901; neighbours 2 Ni at 2.53 Å, 3 Co at 2.79–3.09 Å, 5 Ti at 2.86–2.93 Å, 3 Sn at 3.07–3.16 Å
Sn ×2 at 0.1176 0.5000 0.1095; neighbours 2 Ni at 2.53–3.11 Å, 3 Co at 2.61–3.38 Å, 6 Ti at 2.86–3.05 Å, 3 Sn at 3.07–3.16 Å
Volume 96.2 Å³ per formula unit, formation energy -1.51 eV per formula unit